Crystal structure (computed, machine-learned potential, ±0.05 eV per atom)

### Nd6Fe13Al
Space group I4/mcm (No. 140), 80 atoms in the conventional cell
Cell: a = 8.039 Å, c = 22.881 Å
Nd ×8; neighbours 12 Fe at 3.04–3.25 Å, 1 Al at 3.23 Å, 5 Nd at 3.52–4.97 Å
Nd ×16; neighbours 4 Fe at 2.95–3.29 Å, 2 Al at 3.31 Å, 10 Nd at 3.41–4.25 Å
Al ×4; neighbours 10 Nd at 3.23–3.31 Å
Fe ×16; neighbours 11 Fe at 2.41–3.52 Å, 2 Nd at 3.04 Å
Fe ×4; neighbours 12 Fe at 2.41–2.55 Å
Fe ×16; neighbours 7 Fe at 2.50–2.65 Å, 5 Nd at 3.12–3.29 Å
Fe ×16; neighbours 9 Fe at 2.45–2.75 Å, 3 Nd at 2.95–3.16 Å
Volume 369.7 Å³ per formula unit, formation energy -0.62 eV per formula unit
Same arrangement of atoms: Pr6Fe13Pb, Nd6Fe13Pb, Pr6Fe13Zn, Nd6Fe13Hg